# Polymorphs of NaAsSe2 (calculated, machine-learned potential, ±7 meV/atom)

A) Pbca, 102.7 Å³ per formula unit, energy above the lowest 0 meV/atom; a = 5.793 Å, b = 24.049 Å, c = 11.796 Å
   Na: 6 Se at 2.91–3.08 Å
   As: 3 Se at 2.32–2.47 Å
   Se: 1 to 2 As at 2.32–2.47 Å, 2 to 4 Na at 2.91–3.08 Å

B) Pc, 101.5 Å³ per formula unit, energy above the lowest 0 meV/atom; a = 11.661 Å, b = 5.893 Å, c = 11.819 Å, β = 90.6 °
   Na: 6 Se at 2.91–3.30 Å
   As: 3 Se at 2.32–2.52 Å
   Se: 1 to 2 As at 2.32–2.52 Å, 2 to 4 Na at 2.91–3.30 Å

C) P-1, 98.6 Å³ per formula unit, energy above the lowest 12 meV/atom; a = 5.846 Å, b = 5.851 Å, c = 6.791 Å, α = 111.1 °, β = 111.4 °, γ = 93.2 °
   Na: 6 Se at 2.92–3.08 Å
   As: 4 Se at 2.40–2.75 Å
   Se: 2 As at 2.40–2.75 Å, 3 Na at 2.92–3.08 Å

D) Pm, 98.2 Å³ per formula unit, energy above the lowest 23 meV/atom; a = 4.351 Å, b = 3.784 Å, c = 6.000 Å, β = 96.1 °
   Na: 6 Se at 2.89–3.05 Å
   As: 3 Se at 2.32–2.53 Å
   Se: 1 to 2 As at 2.32–2.53 Å, 2 to 4 Na at 2.89–3.05 Å

* * *

# AAsSe, A = Fe, Ru and Os, space group P2_1/c (No. 14) (±3 kJ/mol per atom)

| compound | a (Å) | b (Å) | c (Å) | β (°) | volume per formula unit (Å³) | A–Se distance (Å) | formation energy (kJ/mol) |
| --- | --- | --- | --- | --- | --- | --- | --- |
| FeAsSe | 5.893 | 5.834 | 5.934 | 112.8 | 47.0 | 2.32 | -107 |
| RuAsSe | 6.051 | 6.047 | 6.119 | 112.5 | 51.7 | 2.41 | -144 |
| OsAsSe | 6.081 | 6.061 | 6.151 | 112.4 | 52.4 | 2.43 | -87 |

* * *

# Crystal structures (±0.03 eV/atom)

### AsSe
Space group P2_1/c (No. 14), 32 atoms in the conventional cell
Cell: a = 6.678 Å, b = 13.759 Å, c = 9.857 Å, β = 113.39 °
As ×4 at 0.8567 0.0179 0.1114; neighbours 2 Se at 2.39 Å, 1 As at 2.56 Å
As ×4 at 0.0590 0.8598 0.4303; neighbours 2 Se at 2.38 Å, 1 As at 2.55 Å
As ×4 at 0.6437 0.8698 0.3265; neighbours 2 Se at 2.39 Å, 1 As at 2.55 Å
As ×4 at 0.8311 0.8390 0.0346; neighbours 2 Se at 2.38 Å, 1 As at 2.56 Å
Se ×4 at 0.1536 0.0098 0.3489; neighbours 2 As at 2.39 Å
Se ×4 at 0.5864 0.0264 0.2125; neighbours 2 As at 2.39 Å
Se ×4 at 0.1110 0.7664 0.2431; neighbours 2 As at 2.38 Å
Se ×4 at 0.5450 0.7823 0.1003; neighbours 2 As at 2.38 Å
Volume 52.0 Å³ per formula unit, formation energy -0.117 eV/atom

---

### As4Se3
Space group Pnma (No. 62), 28 atoms in the conventional cell
Cell: a = 9.347 Å, b = 7.965 Å, c = 10.336 Å
As ×4 at 0.5239 0.7500 0.0852; neighbours 1 Se at 2.36 Å, 2 As at 2.47 Å
As ×4 at 0.6629 0.7500 0.5683; neighbours 3 Se at 2.38 Å
As ×8 at 0.8540 0.5943 0.2758; neighbours 1 Se at 2.36 Å, 2 As at 2.47 Å
Se ×8 at 0.6642 0.5250 0.4168; neighbours 2 As at 2.36–2.38 Å
Se ×4 at 0.9112 0.7500 0.6195; neighbours 2 As at 2.36–2.38 Å
Volume 192.4 Å³ per formula unit, formation energy -0.076 eV/atom

---

### Sm2AsSe
Space group I4_1/amd (No. 141), 16 atoms in the conventional cell, origin choice 2
Cell: a = 5.886 Å, c = 11.796 Å
Sm ×8 at 0.0000 0.2500 0.1213; neighbours 3 As at 2.91–2.94 Å, 3 Se at 2.94–2.99 Å
As ×4 at 0.5000 0.7500 0.3750; neighbours 6 Sm at 2.91–2.94 Å
Se ×4 at 0.0000 0.2500 0.3750; neighbours 6 Sm at 2.94–2.99 Å
Volume 102.2 Å³ per formula unit, formation energy -1.994 eV/atom

---

### SmAsSe
Space group P2_1/m (No. 11), 6 atoms in the conventional cell
Cell: a = 3.994 Å, b = 3.924 Å, c = 8.726 Å, β = 90.87 °
Sm ×2 at 0.2385 0.7500 0.7806; neighbours 5 Se at 2.91–3.02 Å, 4 As at 3.07–3.19 Å
As ×2 at 0.7065 0.7500 0.5044; neighbours 2 As at 2.56 Å, 4 Sm at 3.07–3.19 Å
Se ×2 at 0.2558 0.7500 0.1271; neighbours 5 Sm at 2.91–3.02 Å
Volume 68.4 Å³ per formula unit, formation energy -1.685 eV/atom

* * *

# Coordination of As by Se alone, 113 crystal sites

- 3: share 81%
- 4: share 12%
- 2: share 4%
- 6: share 3%
- other: share 1%

* * *

# Lowest-energy products of mixtures of solids, 0 K

As2Se3 + U -> 2 As + USe3
Formation energies (kcal/mol): As2Se3 -16; U 0; As 0; USe3 -115.
ΔE = 2×(0) + 1×(-115) − 1×(-16) − 1×(0) = -99 ± 5 kcal/mol

LiF + Y: no products of lower energy found

YCl3 + 3 K -> Y + 3 KCl
Formation energies (kcal/mol): YCl3 -243.3; K 0.0; Y 0.0; KCl -104.4.
ΔE = 1×(0.0) + 3×(-104.4) − 1×(-243.3) − 3×(0.0) ≈ -70 ± 3 kcal/mol

* * *

# AAsSe, A = Co, Rh and Ir, space group P2_13 (No. 198) (±0.7 kcal/mol per atom)

compound,a (Å),energy of formation (kcal/mol)
CoAsSe,5.717,−33
RhAsSe,5.910,−48
IrAsSe,5.923,−43

* * *

# Crystal structure (±0.03 eV per atom)

CoAsSe
Space group P2/m (No. 10), 6 atoms in the conventional cell
Cell: a = 4.779 Å, b = 3.511 Å, c = 5.735 Å, β = 91.04 °
Co ×1 at 0.5000 0.5000 0.5000
Co ×1 at 0.0000 0.0000 0.0000
As ×2 at 0.2957 0.5000 0.8729
Se ×2 at 0.7894 0.0000 0.6351
Volume 48.1 Å³ per formula unit, formation energy -1.18 eV per formula unit

* * *

# Lowest-energy products of mixtures of solids, 0 K

As2Se3 + 3 Mg = 2 As + 3 MgSe   -8.43 ± 0.3 eV
Ho2O3 + Gd2O3: no products of lower energy found
2 FeF2 + CuF2 = Cu + 2 FeF3   -0.26 ± 0.18 eV
YbCl3 + KCl: no products of lower energy found
CeCl3 + Ta: no products of lower energy found
3 EuO + 2 Tm = 3 Eu + Tm2O3   -1.16 ± 0.16 eV